# Crystal structure (calculated, ±3 kJ/mol per atom)

### Ba2MgV2Si4O14
Space group C2 (No. 5), 46 atoms in the conventional cell
Cell: a = 15.020 Å, b = 5.493 Å, c = 7.237 Å, β = 91.70 °
Ba ×4 at 0.7970 0.9890 0.2419; neighbours 11 O at 2.70–3.26 Å
Mg ×2 at 0.5000 0.3589 0.5000; neighbours 5 O at 1.90–2.16 Å
V ×4 at 0.6118 0.5010 0.2298; neighbours 5 O at 1.78–2.16 Å
Si ×4 at 0.8924 0.4708 0.4738; neighbours 4 O at 1.59–1.65 Å
Si ×4 at 0.8948 0.4930 0.0284; neighbours 4 O at 1.60–1.67 Å
O ×4 at 0.8693 0.7391 0.5495; neighbours 1 Si at 1.61 Å, 1 Mg at 2.11 Å, 1 V at 2.16 Å, 2 Ba at 2.81–3.26 Å
O ×4 at 0.8501 0.7377 0.9435; neighbours 1 Si at 1.62 Å, 1 V at 2.01 Å, 2 Ba at 2.70–2.89 Å
O ×2 at 0.5000 0.9648 0.5000; neighbours 2 Si at 1.62 Å, 1 Mg at 2.16 Å
O ×2 at 0.5000 0.9910 0.0000; neighbours 2 Si at 1.60 Å
O ×4 at 0.9944 0.9952 0.2594; neighbours 1 V at 1.78 Å, 1 Mg at 1.90 Å, 1 Ba at 2.96 Å
O ×4 at 0.8679 0.4826 0.2503; neighbours 2 Si at 1.65–1.67 Å, 2 Ba at 2.91–2.98 Å
O ×4 at 0.8450 0.2419 0.5642; neighbours 1 Si at 1.59 Å, 1 V at 2.08 Å, 2 Ba at 2.79–2.92 Å
O ×4 at 0.8474 0.2540 0.9447; neighbours 1 Si at 1.60 Å, 1 V at 1.99 Å, 2 Ba at 2.72–2.83 Å
Volume 298.4 Å³ per formula unit, formation energy -6725 kJ/mol

---

# Ba2QV3O11 (P2_1/c), Q = La, Pr, Nd, Sm, Eu, Gd and Tb

| compound | a (Å) | b (Å) | c (Å) | β (°) | Q–O distance (Å) | energy of formation (kJ/mol) |
| --- | --- | --- | --- | --- | --- | --- |
| Ba2LaV3O11 | 12.394 | 7.780 | 11.189 | 103.0 | 2.39 | -4999 |
| Ba2PrV3O11 | 12.335 | 7.743 | 11.107 | 103.0 | 2.33 | -4989 |
| Ba2NdV3O11 | 12.320 | 7.732 | 11.079 | 103.0 | 2.31 | -4992 |
| Ba2SmV3O11 | 12.296 | 7.711 | 11.040 | 103.1 | 2.29 | -4990 |
| Ba2EuV3O11 | 12.292 | 7.697 | 11.042 | 103.1 | 2.28 | -4901 |
| Ba2GdV3O11 | 12.281 | 7.688 | 11.007 | 103.1 | 2.26 | -4992 |
| Ba2TbV3O11 | 12.276 | 7.675 | 11.028 | 103.6 | 2.24 | -4998 |

---

# Crystal structures (±1.5 kcal/mol per atom)

Na2BaCuV2O8
Space group C2/c (No. 15), 56 atoms in the conventional cell
Cell: a = 9.336 Å, b = 5.678 Å, c = 13.974 Å, β = 92.61 °
Ba ×4 at 0.5000 0.3908 0.2500
Na ×8 at 0.6610 0.9317 0.0878
V ×8 at 0.3231 0.9249 0.1290
Cu ×4 at 0.5000 0.5000 0.5000
O ×8 at 0.5538 0.2995 0.8939
O ×8 at 0.8475 0.1431 0.9153
O ×8 at 0.6825 0.0251 0.7523
O ×8 at 0.3725 0.1797 0.0772
Volume 185.0 Å³ per formula unit, formation energy -770 kcal/mol

AgAlO2
Space group P6_3/mmc (No. 194), 8 atoms in the conventional cell
Cell: a = 2.871 Å, c = 12.152 Å
Al ×2 at 0.0000 0.0000 0.0000
Ag ×2 at 0.6667 0.3333 0.7500
O ×4 at 0.3333 0.6667 0.4215
Volume 43.4 Å³ per formula unit, formation energy -210 kcal/mol

NdMoBrO4
Space group P-1 (No. 2), 28 atoms in the conventional cell
Cell: a = 6.917 Å, b = 7.363 Å, c = 11.113 Å, α = 106.05 °, β = 106.39 °, γ = 92.71 °
Nd ×2 at 0.6410 0.1268 0.7294
Nd ×2 at 0.3970 0.6443 0.7698
Mo ×2 at 0.7364 0.8200 0.1337
Mo ×2 at 0.7763 0.5948 0.6307
Br ×2 at 0.2545 0.9622 0.5185
Br ×2 at 0.1943 0.7067 0.9807
O ×2 at 0.6811 0.7315 0.9634
O ×2 at 0.9983 0.8736 0.2079
O ×2 at 0.6248 0.6628 0.2013
O ×2 at 0.3944 0.9798 0.8237
O ×2 at 0.0398 0.6422 0.6770
O ×2 at 0.6946 0.4314 0.7035
O ×2 at 0.6822 0.5135 0.4589
O ×2 at 0.6602 0.7966 0.6968
Volume 129.2 Å³ per formula unit, formation energy -413 kcal/mol

NaLa2PS2O12
Space group Cc (No. 9), 216 atoms in the conventional cell
Cell: a = 15.528 Å, b = 9.076 Å, c = 23.214 Å, β = 90.77 °
Na ×4 at 0.5490 0.5831 0.5080
Na ×4 at 0.3341 0.0345 0.1662
Na ×4 at 0.6561 0.0142 0.8271
La ×4 at 0.5069 0.5109 0.6656
La ×4 at 0.9918 0.0071 0.3439
La ×4 at 0.3436 0.9560 0.3278
La ×4 at 0.3278 0.9539 0.0073
La ×4 at 0.6782 0.0481 0.9959
La ×4 at 0.6386 0.0474 0.6732
P ×4 at 0.4880 0.2022 0.7327
P ×4 at 0.1925 0.1788 0.4143
P ×4 at 0.4922 0.1682 0.0848
S ×4 at 0.6457 0.6776 0.7491
S ×4 at 0.3301 0.6871 0.7555
S ×4 at 0.3609 0.6871 0.4236
S ×4 at 0.5118 0.1485 0.4153
S ×4 at 0.6643 0.6911 0.0793
S ×4 at 0.8088 0.1774 0.0936
O ×4 at 0.5180 0.2262 0.6702
O ×4 at 0.1591 0.1010 0.6943
O ×4 at 0.3840 0.6558 0.7057
O ×4 at 0.4820 0.6390 0.2572
O ×4 at 0.3721 0.3582 0.3096
O ×4 at 0.5542 0.3519 0.2647
O ×4 at 0.3578 0.6804 0.3588
O ×4 at 0.4694 0.0818 0.3644
O ×4 at 0.2762 0.0934 0.4019
O ×4 at 0.3671 0.1538 0.9366
O ×4 at 0.1840 0.8308 0.9811
O ×4 at 0.4629 0.8803 0.9674
O ×4 at 0.6326 0.8419 0.0651
O ×4 at 0.7249 0.1011 0.1020
O ×4 at 0.5514 0.1395 0.0334
O ×4 at 0.2055 0.7977 0.6368
O ×4 at 0.5356 0.8788 0.6417
O ×4 at 0.8739 0.8918 0.6291
O ×4 at 0.0919 0.9135 0.5808
O ×4 at 0.4764 0.6644 0.5875
O ×4 at 0.8265 0.8362 0.5308
O ×4 at 0.4397 0.6082 0.4407
O ×4 at 0.5197 0.3081 0.4074
O ×4 at 0.1157 0.1098 0.3838
O ×4 at 0.4007 0.8727 0.2381
O ×4 at 0.3140 0.1520 0.2579
O ×4 at 0.2015 0.8817 0.2952
O ×4 at 0.2249 0.1439 0.0354
O ×4 at 0.3002 0.8354 0.1053
O ×4 at 0.4070 0.0851 0.0771
O ×4 at 0.7852 0.8768 0.9488
O ×4 at 0.7011 0.1580 0.9011
O ×4 at 0.5987 0.9147 0.9204
O ×4 at 0.5584 0.1119 0.7624
O ×4 at 0.6603 0.8363 0.7445
O ×4 at 0.7472 0.1100 0.7495
Volume 272.6 Å³ per formula unit, formation energy -1095 kcal/mol

Th3Ru4Si12
Space group Cmce (No. 64), 76 atoms in the conventional cell
Cell: a = 18.451 Å, b = 8.232 Å, c = 8.233 Å
Th ×4 at 0.5000 0.0000 0.0000
Th ×8 at 0.2500 0.2480 0.2500
Si ×8 at 0.2926 0.5000 0.0000
Si ×8 at 0.0000 0.1665 0.1669
Si ×16 at 0.3820 0.2747 0.0049
Si ×16 at 0.1180 0.4940 0.2746
Ru ×8 at 0.1647 0.5000 0.0000
Ru ×8 at 0.5000 0.8738 0.3742
Volume 312.6 Å³ per formula unit, formation energy -254 kcal/mol

MgMnO2
Space group P2_1/m (No. 11), 16 atoms in the conventional cell
Cell: a = 7.458 Å, b = 3.042 Å, c = 7.498 Å, β = 109.52 °
Mg ×2 at 0.9385 0.2500 0.3174
Mg ×2 at 0.3107 0.7500 0.4397
Mn ×2 at 0.8150 0.7500 0.9356
Mn ×2 at 0.5616 0.7500 0.1910
O ×2 at 0.3059 0.7500 0.9308
O ×2 at 0.5641 0.7500 0.6760
O ×2 at 0.9380 0.2500 0.7997
O ×2 at 0.8171 0.7500 0.4419
Volume 40.1 Å³ per formula unit, formation energy -237 kcal/mol

---

# Ba2MgV2S6 polymorphs (±1.7 kcal/mol)

a) Cm, 249.0 Å³ per formula unit, relative energy 15.4 kcal/mol; a = 12.381 Å, b = 6.769 Å, c = 6.339 Å, β = 110.4 °
   Ba: 9 to 10 S at 3.00–4.00 Å
   Mg: 5 S at 2.44–2.63 Å
   V: 5 to 6 S at 2.28–2.58 Å
   S: 1 to 2 V at 2.28–2.58 Å, 0 to 1 Mg at 2.44–2.63 Å, 3 to 4 Ba at 3.00–4.00 Å

b) P1, 242.0 Å³ per formula unit, relative energy 6.2 kcal/mol; a = 6.120 Å, b = 6.714 Å, c = 6.984 Å, α = 118.7 °, β = 103.9 °, γ = 90.3 °
   Ba: 9 to 11 S at 3.00–4.03 Å
   Mg: 5 S at 2.38–2.57 Å
   V: 6 S at 2.31–2.56 Å
   S: 2 V at 2.31–2.56 Å, 0 to 1 Mg at 2.38–2.57 Å, 3 to 4 Ba at 3.00–4.03 Å

c) Cm, 242.0 Å³ per formula unit, relative energy 6.2 kcal/mol; a = 12.248 Å, b = 6.715 Å, c = 6.120 Å, β = 106.0 °
   Ba: 9 to 11 S at 3.00–4.01 Å
   Mg: 5 S at 2.38–2.57 Å
   V: 6 S at 2.31–2.56 Å
   S: 2 V at 2.31–2.56 Å, 0 to 1 Mg at 2.38–2.57 Å, 3 to 4 Ba at 3.00–4.01 Å

d) P1, 256.2 Å³ per formula unit, relative energy 9.7 kcal/mol; a = 6.572 Å, b = 6.876 Å, c = 7.240 Å, α = 73.7 °, β = 63.0 °, γ = 61.8 °
   Ba: 8 S at 3.06–3.84 Å
   Mg: 5 S at 2.35–2.84 Å
   V: 5 to 6 S at 2.30–2.66 Å, 1 V at 2.87 Å
   S: 0 to 1 Mg at 2.35–2.84 Å, 1 to 2 V at 2.30–2.66 Å, 2 to 3 Ba at 3.06–3.84 Å

e) P1, 239.6 Å³ per formula unit, relative energy 0.0 kcal/mol; a = 6.028 Å, b = 6.274 Å, c = 6.793 Å, α = 102.6 °, β = 99.4 °, γ = 101.7 °
   Ba: 9 S at 3.10–3.68 Å
   Mg: 6 S at 2.48–2.96 Å
   V: 6 S at 2.39–2.58 Å
   S: 2 V at 2.39–2.58 Å, 1 Mg at 2.48–2.96 Å, 3 Ba at 3.10–3.68 Å

---

# BaMg14VO16 polymorphs (±5 kcal/mol)

a) Pmm2, 346.1 Å³ per formula unit, relative energy 0.0 kcal/mol; a = 4.150 Å, b = 8.164 Å, c = 10.214 Å
   Ba: 6 O at 2.39–3.38 Å
   Mg: 5 to 6 O at 1.98–2.42 Å
   V: 6 O at 2.08–2.16 Å
   O: 3 to 6 Mg at 1.98–2.42 Å, 0 to 2 V at 2.08–2.16 Å, 0 to 2 Ba at 2.39–3.38 Å

b) Amm2, 326.6 Å³ per formula unit, relative energy 8.0 kcal/mol; a = 4.233 Å, b = 12.434 Å, c = 12.411 Å
   Ba: 8 O at 2.26–3.46 Å
   Mg: 5 to 6 O at 1.92–2.40 Å
   V: 6 O at 2.12–2.17 Å
   O: 2 to 6 Mg at 1.92–2.40 Å, 0 to 2 V at 2.12–2.17 Å, 0 to 2 Ba at 2.26–3.46 Å

---

# Be2M (P6_3/mmc), M = V, Cr, Mn and Fe (±1.2 kcal/mol per atom)

| compound | a (Å) | c (Å) | M–Be distance (Å) | formation energy from the elements (kcal/mol) |
| --- | --- | --- | --- | --- |
| Be2V | 4.366 | 7.084 | 2.54 | -14 |
| Be2Cr | 4.230 | 6.918 | 2.47 | -14 |
| Be2Mn | 4.199 | 6.838 | 2.44 | -16 |
| Be2Fe | 4.188 | 6.802 | 2.43 | -16 |

---

# Crystal structures (±5 kJ/mol per atom)

### BeRh2Ga
Space group Fm-3m (No. 225), 16 atoms in the conventional cell
Cell: a = 5.773 Å
Be ×4 at 0.0000 0.5000 0.5000; neighbours 8 Rh at 2.50 Å
Ga ×4 at 0.0000 0.0000 0.5000; neighbours 8 Rh at 2.50 Å
Rh ×8 at 0.2500 0.2500 0.7500; neighbours 4 Ga at 2.50 Å, 4 Be at 2.50 Å, 6 Rh at 2.89 Å
Volume 48.1 Å³ per formula unit, formation energy -283 kJ/mol
Same arrangement of atoms: Gd2AgAu, LiCa2Al, LiSr2Pt, Na2CdHg

---

### Be13Gd
Space group Fm-3c (No. 226), 112 atoms in the conventional cell
Cell: a = 10.194 Å
Gd ×8 at 0.2500 0.2500 0.7500; neighbours 24 Be at 3.00 Å
Be ×8 at 0.0000 0.0000 0.0000; neighbours 12 Be at 2.14 Å
Be ×96 at 0.8863 0.0000 0.1764; neighbours 10 Be at 2.14–2.32 Å, 2 Gd at 3.00 Å
Volume 132.4 Å³ per formula unit, formation energy -257 kJ/mol
Same arrangement of atoms: RbCd13, CsCd13, Be13Sc, RbZn13

---

### Be2Gd2GeO7
Space group P-42_1m (No. 113), 24 atoms in the conventional cell
Cell: a = 7.436 Å, c = 4.803 Å
Gd ×4 at 0.3410 0.1590 0.9957; neighbours 8 O at 2.28–2.59 Å
Be ×4 at 0.8654 0.6346 0.5451; neighbours 4 O at 1.56–1.70 Å
Ge ×2 at 0.5000 0.5000 0.5000; neighbours 4 O at 1.74 Å
O ×4 at 0.1420 0.3580 0.2169; neighbours 1 Be at 1.58 Å, 3 Gd at 2.35–2.46 Å
O ×8 at 0.1719 0.9205 0.2881; neighbours 1 Be at 1.70 Å, 1 Ge at 1.74 Å, 2 Gd at 2.38–2.59 Å
O ×2 at 0.0000 0.5000 0.6806; neighbours 2 Be at 1.56 Å, 2 Gd at 2.28 Å
Volume 132.8 Å³ per formula unit, formation energy -3742 kJ/mol
Same arrangement of atoms: Be2Dy2GeO7, Ca2MgSi2O7, Be2Dy2SiO7, Eu2Ga2GeS7

---

### BeGdO3
Space group Cmm2 (No. 35), 10 atoms in the conventional cell
Cell: a = 4.431 Å, b = 5.090 Å, c = 4.413 Å
Gd ×2 at 0.0000 0.0000 0.0789; neighbours 12 O at 2.30–3.23 Å
Be ×2 at 0.0000 0.5000 0.5742; neighbours 5 O at 1.60–1.77 Å
O ×4 at 0.7500 0.2500 0.4553; neighbours 2 Be at 1.77 Å, 4 Gd at 2.37–3.23 Å
O ×2 at 0.0000 0.5000 0.9360; neighbours 1 Be at 1.60 Å, 4 Gd at 2.30–2.62 Å
Volume 49.8 Å³ per formula unit, formation energy -1364 kJ/mol

---

# Crystal structures (±0.05 eV/atom)

Be4TiTa
Space group F-43m (No. 216), 24 atoms in the conventional cell
Cell: a = 6.448 Å
Ta ×4; neighbours 12 Be at 2.67 Å, 4 Ti at 2.79 Å
Ti ×4; neighbours 12 Be at 2.67 Å, 4 Ta at 2.79 Å
Be ×16; neighbours 6 Be at 2.27 Å, 3 Ta at 2.67 Å, 3 Ti at 2.67 Å
Volume 67.0 Å³ per formula unit, formation energy -0.165 eV/atom

Be13Tb
Space group Fm-3c (No. 226), 112 atoms in the conventional cell
Cell: a = 10.175 Å
Tb ×8; neighbours 24 Be at 2.99 Å
Be ×8; neighbours 12 Be at 2.14 Å
Be ×96; neighbours 10 Be at 2.14–2.32 Å, 2 Tb at 2.99 Å
Volume 131.7 Å³ per formula unit, formation energy -0.192 eV/atom